Isostructural T8Mn3N8, T = Ca, Sr and Ba, C2/m (No. 12) (calculated, from a machine-learned potential, ±1.2 kcal/mol per atom)

compound	a (Å)	b (Å)	c (Å)	β (°)	volume per formula unit (Å³)	T–N distance (Å)	formation energy (kcal/mol)
Ca8Mn3N8	17.893	4.961	7.219	107.0	306.4	2.38	-365
Sr8Mn3N8	18.713	5.290	7.528	106.4	357.4	2.56	-314
Ba8Mn3N8	19.604	5.616	7.896	106.5	416.7	2.69	-278

* * *

Isostructural QAg2, Q = La, Ce, Pr, Nd, Eu and Yb, Imma (No. 74) (±0.05 eV per atom)

| compound | a (Å) | b (Å) | c (Å) | formation energy from the elements (eV per formula unit) |
| --- | --- | --- | --- | --- |
| LaAg2 | 4.828 | 7.200 | 8.188 | -0.76 |
| CeAg2 | 4.814 | 7.005 | 8.213 | -0.72 |
| PrAg2 | 4.789 | 6.968 | 8.178 | -0.75 |
| NdAg2 | 4.767 | 6.966 | 8.140 | -0.73 |
| EuAg2 | 4.770 | 7.481 | 8.164 | -0.79 |
| YbAg2 | 4.667 | 7.141 | 8.099 | -0.72 |

* * *

Isostructural QAg2Ge2, Q = La, Ce, Pr, Nd, Sm and Eu, I4/mmm (No. 139) (±1.2 kcal/mol per atom)

| compound | a (Å) | c (Å) | volume per formula unit (Å³) | Q–Ge distance (Å) | energy of formation (kcal/mol) |
| --- | --- | --- | --- | --- | --- |
| LaAg2Ge2 | 4.324 | 10.860 | 101.5 | 3.29 | -58 |
| CeAg2Ge2 | 4.280 | 10.899 | 99.8 | 3.26 | -57 |
| PrAg2Ge2 | 4.255 | 10.921 | 98.9 | 3.24 | -57 |
| NdAg2Ge2 | 4.240 | 10.936 | 98.3 | 3.23 | -55 |
| SmAg2Ge2 | 4.216 | 10.971 | 97.5 | 3.21 | -52 |
| EuAg2Ge2 | 4.357 | 10.760 | 102.1 | 3.31 | -43 |

* * *

Isostructural BaTAs, T = Cu, Ag and Au, P6_3/mmc (No. 194)

{"compound": "BaCuAs", "a (Å)": "4.349", "c (Å)": "9.030", "T–As distance (Å)": "2.51", "formation energy (kcal/mol)": "-65"}
{"compound": "BaAgAs", "a (Å)": "4.596", "c (Å)": "8.843", "T–As distance (Å)": "2.65", "formation energy (kcal/mol)": "-64"}
{"compound": "BaAuAs", "a (Å)": "4.516", "c (Å)": "9.002", "T–As distance (Å)": "2.61", "formation energy (kcal/mol)": "-70"}

* * *

Isostructural BaMO3, M = Al, In and Tl, Pm-3m (No. 221) (±0.7 kcal/mol per atom)

- BaAlO3: a 3.901 Å, volume per formula unit 59.4 Å³, M–O distance 1.95 Å, energy of formation -322 kcal/mol
- BaInO3: a 4.223 Å, volume per formula unit 75.3 Å³, M–O distance 2.11 Å, energy of formation -231 kcal/mol
- BaTlO3: a 4.304 Å, volume per formula unit 79.7 Å³, M–O distance 2.15 Å, energy of formation -169 kcal/mol

* * *

Isostructural BaJO3, J = Hf, Re, Os and Pt, Pm-3m (No. 221) (±0.03 eV/atom)

- BaHfO3: a 4.164 Å, J–O distance 2.08 Å, energy of formation -3.742 eV/atom
- BaReO3: a 4.019 Å, J–O distance 2.01 Å, energy of formation -2.253 eV/atom
- BaOsO3: a 4.006 Å, J–O distance 2.00 Å, energy of formation -1.904 eV/atom
- BaPtO3: a 4.040 Å, J–O distance 2.02 Å, energy of formation -1.519 eV/atom